Crystal structure (calculated, ±3 kJ/mol per atom)

Li2Fe3VO8
Space group P4_332 (No. 212), 56 atoms in the conventional cell
Cell: a = 8.296 Å
Li ×8 at 0.9988 0.9988 0.9988; neighbours 4 O at 1.97 Å
V ×4 at 0.1250 0.8750 0.3750; neighbours 6 O at 1.88 Å
Fe ×12 at 0.1245 0.1255 0.6250; neighbours 6 O at 1.97–2.05 Å
O ×24 at 0.1207 0.1017 0.3821; neighbours 1 V at 1.88 Å, 1 Li at 1.97 Å, 2 Fe at 2.02–2.05 Å
O ×8 at 0.1120 0.6120 0.8880; neighbours 1 Li at 1.97 Å, 3 Fe at 1.97 Å
Volume 142.7 Å³ per formula unit, formation energy -2667 kJ/mol

---

Crystal structures (±1.2 kcal/mol per atom)

### Ba3Mn4PtO12
Space group Pm (No. 6), 20 atoms in the conventional cell
Cell: a = 4.912 Å, b = 5.599 Å, c = 10.445 Å, β = 98.52 °
Ba ×1; neighbours 12 O at 2.71–3.34 Å
Ba ×1; neighbours 9 O at 2.56–3.45 Å
Ba ×1; neighbours 12 O at 2.78–3.36 Å
Mn ×1; neighbours 6 O at 1.83–1.98 Å, 2 Mn at 2.36–2.55 Å
Mn ×1; neighbours 6 O at 1.88–1.93 Å, 2 Mn at 2.39–2.52 Å
Mn ×1; neighbours 6 O at 1.86–1.96 Å, 2 Mn at 2.36–2.55 Å
Mn ×1; neighbours 6 O at 1.87–2.04 Å, 2 Mn at 2.39–2.52 Å
Pt ×1; neighbours 3 O at 1.93–2.00 Å
O ×2; neighbours 2 Mn at 1.87 Å, 3 Ba at 2.76–3.33 Å
O ×2; neighbours 2 Mn at 1.88 Å, 3 Ba at 2.66–3.45 Å
O ×1; neighbours 2 Mn at 1.87–1.92 Å, 4 Ba at 2.83–3.34 Å
O ×1; neighbours 2 Mn at 1.83–1.86 Å, 1 Ba at 2.56 Å
O ×2; neighbours 2 Mn at 1.90 Å, 4 Ba at 2.80–3.36 Å
O ×2; neighbours 2 Mn at 1.96–1.98 Å, 1 Pt at 2.00 Å, 1 Ba at 2.71 Å
O ×1; neighbours 2 Mn at 1.90–1.94 Å, 4 Ba at 2.82–3.31 Å
O ×1; neighbours 2 Mn at 1.93–2.04 Å, 1 Pt at 1.93 Å, 2 Ba at 2.85 Å
Volume 284.0 Å³ per formula unit, formation energy -945 kcal/mol

### Mg2InN2
Space group P-3m1 (No. 164), 5 atoms in the conventional cell
Cell: a = 3.538 Å, c = 6.265 Å
Mg ×2; neighbours 4 N at 2.08–2.26 Å
In ×1; neighbours 6 N at 2.72 Å
N ×2; neighbours 4 Mg at 2.08–2.26 Å, 3 In at 2.72 Å
Volume 67.9 Å³ per formula unit, formation energy -18 kcal/mol

### LiCuSbO4
Space group Imma (No. 74), 28 atoms in the conventional cell
Cell: a = 5.725 Å, b = 6.011 Å, c = 9.104 Å
Li ×4; neighbours 4 O at 2.02–2.04 Å
Cu ×4; neighbours 6 O at 1.98–2.39 Å
Sb ×4; neighbours 6 O at 1.97–2.00 Å
O ×8; neighbours 1 Sb at 1.97 Å, 2 Cu at 1.98 Å, 1 Li at 2.04 Å
O ×8; neighbours 2 Sb at 2.00 Å, 1 Li at 2.02 Å, 1 Cu at 2.39 Å
Volume 78.3 Å³ per formula unit, formation energy -259 kcal/mol